Relaxed crystal structures (calculated, ±0.05 eV/atom)

### NaHg3
Space group Fm-3m (No. 225), 16 atoms in the conventional cell
Cell: a = 7.105 Å
Na ×4 at 0.0000 0.5000 0.5000; neighbours 14 Hg at 3.08–3.55 Å
Hg ×8 at 0.2500 0.7500 0.7500; neighbours 4 Hg at 3.08 Å, 4 Na at 3.08 Å
Hg ×4 at 0.0000 0.5000 0.0000; neighbours 8 Hg at 3.08 Å, 6 Na at 3.55 Å
Volume 89.7 Å³ per formula unit, formation energy -0.200 eV/atom

### NaHg3
Space group P6_3/mmc (No. 194), 8 atoms in the conventional cell
Cell: a = 6.423 Å, c = 5.041 Å
Na ×2 at 0.6667 0.3333 0.2500; neighbours 12 Hg at 3.13–3.21 Å
Hg ×6 at 0.8333 0.1667 0.7500; neighbours 4 Na at 3.13–3.21 Å, 8 Hg at 3.13–3.21 Å
Volume 90.1 Å³ per formula unit, formation energy -0.207 eV/atom

### Na3Hg2
Space group P4_2/mnm (No. 136), 20 atoms in the conventional cell
Cell: a = 8.363 Å, c = 7.697 Å
Na ×4 at 0.5000 0.0000 0.2500; neighbours 4 Hg at 3.33 Å, 10 Na at 3.56–3.85 Å
Na ×4 at 0.6411 0.6411 0.0000; neighbours 6 Hg at 3.13–3.26 Å, 9 Na at 3.34–3.93 Å
Na ×4 at 0.7934 0.2066 0.0000; neighbours 6 Hg at 3.10–3.22 Å, 8 Na at 3.56–3.93 Å
Hg ×8 at 0.8745 0.8745 0.1912; neighbours 2 Hg at 2.94–2.97 Å, 8 Na at 3.10–3.33 Å
Volume 134.6 Å³ per formula unit, formation energy -0.215 eV/atom

### Na9Hg
Space group P1 (No. 1), 10 atoms in the conventional cell
Cell: a = 6.563 Å, b = 6.629 Å, c = 9.380 Å, α = 83.50 °, β = 77.26 °, γ = 60.51 °
Na ×1 at 0.8153 0.0495 0.3302; neighbours 1 Hg at 3.16 Å, 10 Na at 3.84–4.08 Å
Na ×1 at 0.3295 0.0515 0.7307; neighbours 1 Hg at 3.19 Å, 11 Na at 3.42–4.08 Å
Na ×1 at 0.6804 0.3651 0.7246; neighbours 1 Hg at 3.18 Å, 11 Na at 3.44–4.14 Å
Na ×1 at 0.4620 0.7113 0.4091; neighbours 12 Na at 3.63–3.90 Å
Na ×1 at 0.3507 0.5922 0.0627; neighbours 2 Hg at 3.11–3.69 Å, 10 Na at 3.32–4.15 Å
Na ×1 at 0.4330 0.0494 0.0730; neighbours 2 Hg at 3.10–3.66 Å, 9 Na at 3.34–4.14 Å
Na ×1 at 0.1218 0.3841 0.4095; neighbours 12 Na at 3.63–3.90 Å
Na ×1 at 0.8956 0.5066 0.0564; neighbours 2 Hg at 3.12–3.64 Å, 10 Na at 3.32–4.06 Å
Na ×1 at 0.9929 0.7432 0.7190; neighbours 1 Hg at 3.19 Å, 11 Na at 3.44–4.15 Å
Hg ×1 at 0.9187 0.0472 0.9849; neighbours 10 Na at 3.10–3.69 Å
Volume 346.4 Å³ per formula unit, formation energy -0.030 eV/atom

### NaHg2
Space group P6/mmm (No. 191), 3 atoms in the conventional cell
Cell: a = 4.989 Å, c = 3.201 Å
Na ×1 at 0.0000 0.0000 0.0000; neighbours 2 Na at 3.20 Å, 12 Hg at 3.30 Å
Hg ×2 at 0.6667 0.3333 0.5000; neighbours 5 Hg at 2.88–3.20 Å, 6 Na at 3.30 Å
Volume 69.0 Å³ per formula unit, formation energy -0.263 eV/atom

### NaNdHg2
Space group Fm-3m (No. 225), 16 atoms in the conventional cell
Cell: a = 7.323 Å
Na ×4 at 0.5000 0.5000 0.5000; neighbours 8 Hg at 3.17 Å, 6 Nd at 3.66 Å
Nd ×4 at 0.0000 0.0000 0.0000; neighbours 8 Hg at 3.17 Å, 6 Na at 3.66 Å
Hg ×8 at 0.7500 0.2500 0.7500; neighbours 4 Nd at 3.17 Å, 4 Na at 3.17 Å
Volume 98.2 Å³ per formula unit, formation energy -0.451 eV/atom

### Na2HgO2
Space group I4/mmm (No. 139), 10 atoms in the conventional cell
Cell: a = 3.386 Å, c = 13.265 Å
Na ×4 at 0.0000 0.0000 0.6774; neighbours 5 O at 2.31–2.43 Å
Hg ×2 at 0.5000 0.5000 0.5000; neighbours 2 O at 1.97 Å
O ×4 at 0.0000 0.0000 0.8518; neighbours 1 Hg at 1.97 Å, 5 Na at 2.31–2.43 Å
Volume 76.1 Å³ per formula unit, formation energy -1.256 eV/atom

### NaHgPO4
Space group Cmcm (No. 63), 28 atoms in the conventional cell
Cell: a = 5.834 Å, b = 9.319 Å, c = 6.416 Å
Na ×4 at 0.0000 0.0000 0.0000; neighbours 6 O at 2.35–2.41 Å
Hg ×4 at 0.0000 0.6915 0.2500; neighbours 4 O at 2.07–2.54 Å
P ×4 at 0.0000 0.3613 0.2500; neighbours 4 O at 1.53–1.56 Å
O ×8 at 0.2851 0.0453 0.7500; neighbours 1 P at 1.53 Å, 2 Na at 2.35 Å, 1 Hg at 2.54 Å
O ×8 at 0.0000 0.7453 0.9370; neighbours 1 P at 1.56 Å, 1 Hg at 2.07 Å, 1 Na at 2.41 Å
Volume 87.2 Å³ per formula unit, formation energy -1.997 eV/atom